# Crystal structures of Mg6CuNbO8 (calculated, machine-learned potential, ±7 meV/atom)

A) P4/mmm, 157.0 Å³ per formula unit, relative energy 36 meV/atom; a = 4.227 Å, c = 8.787 Å
   Mg: 6 O at 2.03–2.36 Å
   Nb: 6 O at 2.09–2.11 Å
   Cu: 6 O at 2.11–2.30 Å
   O: 0 to 2 Nb at 2.09–2.11 Å, 4 to 6 Mg at 2.03–2.36 Å, 0 to 2 Cu at 2.11–2.30 Å

B) P4/mmm, 155.0 Å³ per formula unit, relative energy 0 meV/atom; a = 4.218 Å, c = 8.709 Å
   Mg: 6 O at 2.03–2.25 Å
   Nb: 6 O at 2.11–2.24 Å
   Cu: 6 O at 2.11–2.32 Å
   O: 2 to 6 Mg at 2.03–2.25 Å, 0 to 2 Cu at 2.11–2.32 Å, 0 to 2 Nb at 2.11–2.24 Å